Crystal structures (calculated, from a machine-learned potential, ±3 kJ/mol per atom)

### Pb3P2O8
Space group Pc (No. 7), 78 atoms in the conventional cell
Cell: a = 9.733 Å, b = 7.163 Å, c = 19.485 Å, β = 119.98 °
P ×2 at 0.3985 0.5033 0.1900; neighbours 4 O at 1.53–1.55 Å
P ×2 at 0.6199 0.4997 0.0094; neighbours 4 O at 1.53–1.55 Å
P ×2 at 0.9824 0.4992 0.3011; neighbours 4 O at 1.53–1.55 Å
P ×2 at 0.0162 0.9992 0.1972; neighbours 4 O at 1.52–1.55 Å
P ×2 at 0.3789 0.9977 0.4919; neighbours 4 O at 1.52–1.55 Å
P ×2 at 0.6047 0.0028 0.3106; neighbours 4 O at 1.52–1.55 Å
Pb ×2 at 0.2580 0.9948 0.1226; neighbours 6 O at 2.21–2.75 Å
Pb ×2 at 0.6666 0.2382 0.1663; neighbours 9 O at 2.43–2.87 Å
Pb ×2 at 0.9849 0.9903 0.3701; neighbours 6 O at 2.22–2.76 Å
Pb ×2 at 0.7550 0.9874 0.0067; neighbours 6 O at 2.21–2.73 Å
Pb ×2 at 0.2587 0.4848 0.5034; neighbours 6 O at 2.20–2.85 Å
Pb ×2 at 0.9947 0.5089 0.1263; neighbours 6 O at 2.20–2.84 Å
Pb ×2 at 0.3348 0.2493 0.3285; neighbours 9 O at 2.39–3.05 Å
Pb ×2 at 0.3315 0.7485 0.3387; neighbours 9 O at 2.41–3.01 Å
Pb ×2 at 0.7468 0.5137 0.3705; neighbours 6 O at 2.20–2.84 Å
O ×2 at 0.3588 0.3270 0.1382; neighbours 1 P at 1.54 Å, 3 Pb at 2.53–2.84 Å
O ×2 at 0.3278 0.6672 0.1314; neighbours 1 P at 1.54 Å, 2 Pb at 2.42–2.49 Å
O ×2 at 0.5793 0.5174 0.2423; neighbours 1 P at 1.53 Å, 2 Pb at 2.20–2.86 Å
O ×2 at 0.4656 0.0146 0.0820; neighbours 1 P at 1.52 Å, 2 Pb at 2.43–2.52 Å
O ×2 at 0.6987 0.0119 0.2673; neighbours 1 P at 1.52 Å, 2 Pb at 2.45–2.49 Å
O ×2 at 0.5154 0.5157 0.0475; neighbours 1 P at 1.53 Å, 2 Pb at 2.20–2.84 Å
O ×2 at 0.9219 0.3219 0.3221; neighbours 1 P at 1.54 Å, 3 Pb at 2.51–2.87 Å
O ×2 at 0.9322 0.6627 0.3349; neighbours 1 P at 1.54 Å, 2 Pb at 2.43–2.48 Å
O ×2 at 0.8358 0.0121 0.1505; neighbours 1 P at 1.52 Å, 2 Pb at 2.44–2.51 Å
O ×2 at 0.9067 0.5108 0.2107; neighbours 1 P at 1.53 Å, 2 Pb at 2.20–2.83 Å
O ×2 at 0.7215 0.3219 0.0406; neighbours 1 P at 1.54 Å, 3 Pb at 2.55–2.82 Å
O ×2 at 0.7387 0.6621 0.0333; neighbours 1 P at 1.54 Å, 2 Pb at 2.41–2.49 Å
O ×2 at 0.2783 0.8211 0.4527; neighbours 1 P at 1.55 Å, 3 Pb at 2.57–2.76 Å
O ×2 at 0.2649 0.1658 0.4617; neighbours 1 P at 1.54 Å, 3 Pb at 2.44–3.05 Å
O ×2 at 0.0798 0.9807 0.2877; neighbours 1 P at 1.55 Å, 3 Pb at 2.22–2.92 Å
O ×2 at 0.1659 0.4972 0.3398; neighbours 1 P at 1.55 Å, 3 Pb at 2.42–2.85 Å
O ×2 at 0.0763 0.8288 0.1713; neighbours 1 P at 1.54 Å, 3 Pb at 2.44–3.01 Å
O ×2 at 0.0954 0.1733 0.1853; neighbours 1 P at 1.54 Å, 3 Pb at 2.63–2.75 Å
O ×2 at 0.4958 0.0159 0.4598; neighbours 1 P at 1.55 Å, 3 Pb at 2.21–2.83 Å
O ×2 at 0.3211 0.4971 0.2429; neighbours 1 P at 1.55 Å, 3 Pb at 2.39–2.84 Å
O ×2 at 0.5138 0.5050 0.4178; neighbours 1 P at 1.55 Å, 3 Pb at 2.41–2.84 Å
O ×2 at 0.4233 0.9895 0.2521; neighbours 1 P at 1.55 Å, 3 Pb at 2.21–2.85 Å
O ×2 at 0.6544 0.8331 0.3668; neighbours 1 P at 1.54 Å, 3 Pb at 2.45–2.97 Å
O ×2 at 0.6304 0.1785 0.3617; neighbours 1 P at 1.55 Å, 3 Pb at 2.62–2.73 Å
Volume 196.1 Å³ per formula unit, formation energy -2563 kJ/mol

### Pb3P2O8
Space group P3 (No. 143), 39 atoms in the conventional cell
Cell: a = 9.730 Å, c = 7.149 Å
P ×3 at 0.6044 0.9834 0.2496; neighbours 4 O at 1.52–1.56 Å
P ×3 at 0.3988 0.0185 0.7526; neighbours 4 O at 1.53–1.55 Å
Pb ×3 at 0.7552 0.7421 0.2441; neighbours 6 O at 2.21–2.77 Å
Pb ×3 at 0.2584 0.2526 0.7589; neighbours 6 O at 2.20–2.85 Å
Pb ×1 at 0.6667 0.3333 0.4866; neighbours 9 O at 2.44–2.86 Å
Pb ×1 at 0.3333 0.6667 0.9958; neighbours 9 O at 2.45–2.92 Å
Pb ×1 at 0.3333 0.6667 0.4969; neighbours 9 O at 2.47–2.88 Å
O ×3 at 0.4232 0.9193 0.2308; neighbours 1 P at 1.56 Å, 3 Pb at 2.21–2.88 Å
O ×3 at 0.5796 0.0951 0.7682; neighbours 1 P at 1.53 Å, 2 Pb at 2.20–2.86 Å
O ×3 at 0.6982 0.1640 0.2601; neighbours 1 P at 1.52 Å, 2 Pb at 2.44–2.51 Å
O ×3 at 0.3219 0.8351 0.7489; neighbours 1 P at 1.55 Å, 3 Pb at 2.45–2.85 Å
O ×3 at 0.6295 0.9062 0.4247; neighbours 1 P at 1.54 Å, 3 Pb at 2.62–2.77 Å
O ×3 at 0.3266 0.0659 0.9145; neighbours 1 P at 1.54 Å, 2 Pb at 2.43–2.49 Å
O ×3 at 0.3600 0.0808 0.5739; neighbours 1 P at 1.54 Å, 3 Pb at 2.51–2.83 Å
O ×3 at 0.6545 0.9207 0.0790; neighbours 1 P at 1.55 Å, 3 Pb at 2.45–2.92 Å
Volume 195.4 Å³ per formula unit, formation energy -2563 kJ/mol

### PbP2O7
Space group P-1 (No. 2), 40 atoms in the conventional cell
Cell: a = 7.352 Å, b = 8.059 Å, c = 9.972 Å, α = 79.56 °, β = 81.55 °, γ = 74.52 °
P ×2 at 0.9569 0.5261 0.7839; neighbours 4 O at 1.48–1.61 Å
P ×2 at 0.6587 0.0739 0.3384; neighbours 4 O at 1.48–1.60 Å
P ×2 at 0.8209 0.7234 0.0244; neighbours 4 O at 1.49–1.58 Å
P ×2 at 0.5913 0.7283 0.4580; neighbours 4 O at 1.49–1.60 Å
Pb ×2 at 0.7331 0.1263 0.9576; neighbours 7 O at 2.32–3.04 Å
Pb ×2 at 0.1098 0.7276 0.4595; neighbours 8 O at 2.27–2.92 Å
O ×2 at 0.9970 0.3221 0.3092; neighbours 1 P at 1.48 Å, 1 Pb at 2.32 Å
O ×2 at 0.8465 0.5954 0.1639; neighbours 2 P at 1.58–1.61 Å
O ×2 at 0.8453 0.5885 0.9229; neighbours 2 P at 1.57–1.60 Å
O ×2 at 0.8461 0.4153 0.7471; neighbours 1 P at 1.48 Å, 2 Pb at 2.48–3.04 Å
O ×2 at 0.8082 0.0489 0.4318; neighbours 1 P at 1.49 Å, 2 Pb at 2.50–2.92 Å
O ×2 at 0.6893 0.1419 0.1907; neighbours 1 P at 1.48 Å, 1 Pb at 2.32 Å
O ×2 at 0.7858 0.6108 0.4643; neighbours 1 P at 1.49 Å, 2 Pb at 2.63–2.78 Å
O ×2 at 0.6247 0.8373 0.0274; neighbours 1 P at 1.49 Å, 2 Pb at 2.55–2.60 Å
O ×2 at 0.6010 0.8958 0.3461; neighbours 2 P at 1.59 Å
O ×2 at 0.5627 0.3381 0.5782; neighbours 1 P at 1.49 Å, 1 Pb at 2.31 Å
O ×2 at 0.4663 0.1966 0.3997; neighbours 2 P at 1.60 Å
O ×2 at 0.9667 0.8278 0.9919; neighbours 1 P at 1.50 Å, 2 Pb at 2.47–2.55 Å
O ×2 at 0.8952 0.0618 0.7263; neighbours 2 Pb at 2.27–2.51 Å
O ×2 at 0.4823 0.5145 0.9410; neighbours 1 O at 1.21 Å
Volume 139.2 Å³ per formula unit, formation energy -1785 kJ/mol

### PdPbSiP4O14
Space group P2_1/m (No. 11), 42 atoms in the conventional cell
Cell: a = 4.586 Å, b = 17.123 Å, c = 6.416 Å, β = 101.86 °
Si ×2 at 0.5000 0.0000 0.0000; neighbours 6 O at 1.74–1.78 Å
P ×4 at 0.6199 0.1228 0.3518; neighbours 4 O at 1.51–1.58 Å
P ×4 at 0.9314 0.0858 0.7758; neighbours 4 O at 1.50–1.60 Å
Pd ×2 at 0.1239 0.2500 0.3582; neighbours 4 O at 1.99 Å
Pb ×2 at 0.6213 0.2500 0.8603; neighbours 10 O at 2.42–3.01 Å
O ×4 at 0.8257 0.0707 0.5259; neighbours 2 P at 1.58–1.60 Å
O ×4 at 0.4316 0.0681 0.1941; neighbours 1 P at 1.51 Å, 1 Si at 1.78 Å
O ×4 at 0.4325 0.1703 0.4762; neighbours 1 P at 1.52 Å, 1 Pd at 2.00 Å, 1 Pb at 2.79 Å
O ×4 at 0.8154 0.1716 0.2367; neighbours 1 P at 1.52 Å, 1 Pd at 1.99 Å, 1 Pb at 2.75 Å
O ×4 at 0.6574 0.0746 0.8727; neighbours 1 P at 1.52 Å, 1 Si at 1.75 Å, 1 Pb at 3.01 Å
O ×4 at 0.1556 0.0217 0.8406; neighbours 1 P at 1.50 Å, 1 Si at 1.74 Å
O ×4 at 0.0337 0.1690 0.8102; neighbours 1 P at 1.50 Å, 2 Pb at 2.42–2.99 Å
Volume 246.5 Å³ per formula unit, formation energy -4665 kJ/mol

### RbPbP3O9
Space group P2_1/c (No. 14), 112 atoms in the conventional cell
Cell: a = 7.186 Å, b = 16.929 Å, c = 14.104 Å, β = 106.21 °
Rb ×4 at 0.8817 0.3382 0.0525; neighbours 9 O at 2.81–3.27 Å
Rb ×4 at 0.3450 0.1733 0.9993; neighbours 10 O at 2.79–3.49 Å
P ×4 at 0.7776 0.9907 0.3632; neighbours 4 O at 1.48–1.63 Å
P ×4 at 0.9519 0.1273 0.1420; neighbours 4 O at 1.48–1.61 Å
P ×4 at 0.4850 0.1358 0.6421; neighbours 4 O at 1.48–1.60 Å
P ×4 at 0.5343 0.2533 0.3052; neighbours 4 O at 1.47–1.61 Å
P ×4 at 0.6543 0.0121 0.1470; neighbours 4 O at 1.48–1.62 Å
P ×4 at 0.0611 0.7220 0.1830; neighbours 4 O at 1.48–1.60 Å
Pb ×4 at 0.1677 0.9259 0.1278; neighbours 7 O at 2.39–2.80 Å
Pb ×4 at 0.2943 0.0694 0.3817; neighbours 8 O at 2.37–2.96 Å
O ×4 at 0.0623 0.7955 0.7941; neighbours 2 P at 1.59 Å, 1 Rb at 3.08 Å
O ×4 at 0.7868 0.5519 0.6370; neighbours 1 P at 1.48 Å, 1 Rb at 2.79 Å, 1 Pb at 2.80 Å
O ×4 at 0.5563 0.5105 0.4041; neighbours 1 P at 1.48 Å, 1 Pb at 2.59 Å, 1 Rb at 3.07 Å
O ×4 at 0.9824 0.3432 0.5485; neighbours 1 P at 1.48 Å, 1 Pb at 2.79 Å, 2 Rb at 2.89–3.16 Å
O ×4 at 0.5123 0.7210 0.8089; neighbours 2 P at 1.60 Å, 1 Rb at 3.17 Å
O ×4 at 0.0907 0.4301 0.7038; neighbours 1 P at 1.49 Å, 2 Pb at 2.53–2.78 Å
O ×4 at 0.3310 0.5303 0.2388; neighbours 2 P at 1.58–1.61 Å
O ×4 at 0.9899 0.5098 0.8805; neighbours 1 P at 1.48 Å, 1 Pb at 2.56 Å, 1 Rb at 2.81 Å
O ×4 at 0.7223 0.3001 0.8166; neighbours 2 P at 1.60 Å, 1 Rb at 3.27 Å
O ×4 at 0.3792 0.2005 0.3165; neighbours 1 P at 1.47 Å, 1 Pb at 2.54 Å, 1 Rb at 3.41 Å
O ×4 at 0.2868 0.1018 0.6548; neighbours 2 P at 1.59–1.63 Å, 1 Rb at 3.04 Å
O ×4 at 0.2663 0.9045 0.8829; neighbours 2 P at 1.60–1.62 Å, 1 Rb at 3.12 Å
O ×4 at 0.0252 0.6922 0.6693; neighbours 1 P at 1.48 Å, 1 Pb at 2.39 Å, 1 Rb at 3.05 Å
O ×4 at 0.5303 0.8482 0.4633; neighbours 1 P at 1.48 Å, 1 Pb at 2.60 Å, 2 Rb at 2.91–3.10 Å
O ×4 at 0.4134 0.6753 0.6311; neighbours 1 P at 1.49 Å, 1 Pb at 2.45 Å, 1 Rb at 2.86 Å
O ×4 at 0.9395 0.8337 0.6102; neighbours 1 P at 1.49 Å, 1 Pb at 2.37 Å, 2 Rb at 2.93–3.49 Å
O ×4 at 0.6525 0.4135 0.1987; neighbours 1 P at 1.50 Å, 2 Pb at 2.44–2.94 Å, 1 Rb at 3.24 Å
O ×4 at 0.6860 0.4771 0.9376; neighbours 1 P at 1.49 Å, 2 Pb at 2.82–2.96 Å, 1 Rb at 2.98 Å
Volume 206.0 Å³ per formula unit, formation energy -3192 kJ/mol

### Zn9Pb9Si2P4Te3O42
Space group P1 (No. 1), 69 atoms in the conventional cell
Cell: a = 8.366 Å, b = 9.805 Å, c = 13.109 Å, α = 83.17 °, β = 73.32 °, γ = 64.82 °
Zn: neighbours 4 O at 1.91–2.06 Å
Si: neighbours 4 O at 1.61–1.69 Å
Te: neighbours 6 O at 1.89–1.96 Å
P: neighbours 4 O at 1.51–1.58 Å
Pb: neighbours 6 to 7 O at 2.06–3.08 Å
O: neighbours 0 to 1 P at 1.51–1.58 Å, 1 to 3 Pb at 2.06–3.08 Å, 0 to 1 Si at 1.61–1.69 Å, 0 to 1 Zn at 1.91–2.06 Å, 0 to 1 Te at 1.89–1.96 Å
Volume 932.2 Å³ per formula unit, formation energy -12428 kJ/mol